Relaxed crystal structure (calculated, machine-learned potential, ±0.03 eV/atom)

LiTiO2
Space group I4_1/amd (No. 141), 16 atoms in the conventional cell, origin choice 2
Cell: a = 4.034 Å, c = 8.425 Å
Li ×4 at 0.0000 0.2500 0.8750; neighbours 6 O at 2.02–2.12 Å
Ti ×4 at 0.5000 0.7500 0.8750; neighbours 6 O at 2.02–2.10 Å
O ×8 at 0.5000 0.7500 0.1239; neighbours 3 Ti at 2.02–2.10 Å, 3 Li at 2.02–2.12 Å
Volume 34.3 Å³ per formula unit, formation energy -2.886 eV/atom
Same arrangement of atoms: NdSmO2, NaCeS2, AgInSe2, NaNdS2